Relaxed crystal structures (computed, ±1.2 kcal/mol per atom)

Ag6CeN9O27
Space group R-3c (No. 167), 258 atoms in the conventional cell
Cell: a = 16.281 Å, c = 14.449 Å
Ce ×6 at 0.0000 0.0000 0.0000; neighbours 12 O at 2.60 Å
Ag ×18 at 0.2841 0.9507 0.5833; neighbours 8 O at 2.57–2.63 Å
Ag ×18 at 0.0000 0.2060 0.2500; neighbours 4 O at 2.35–2.45 Å
N ×36 at 0.8270 0.9523 0.3829; neighbours 3 O at 1.22–1.27 Å
N ×18 at 0.7684 0.6667 0.4167; neighbours 3 O at 1.24 Å
O ×36 at 0.0807 0.9620 0.3645; neighbours 1 N at 1.27 Å, 1 Ag at 2.45 Å, 1 Ce at 2.60 Å
O ×36 at 0.1750 0.2427 0.3355; neighbours 1 N at 1.22 Å, 1 Ag at 2.60 Å
O ×36 at 0.3604 0.1546 0.4867; neighbours 1 N at 1.26 Å, 2 Ag at 2.35–2.57 Å
O ×36 at 0.5088 0.3268 0.3814; neighbours 1 N at 1.26 Å, 1 Ce at 2.61 Å, 1 Ag at 2.63 Å
O ×18 at 0.9747 0.3080 0.4167; neighbours 1 N at 1.24 Å, 2 Ag at 2.63 Å
Volume 552.8 Å³ per formula unit, formation energy -511 kcal/mol

---

YbPd
Space group Pm-3m (No. 221), 2 atoms in the conventional cell
Cell: a = 3.443 Å
Yb ×1 at 0.0000 0.0000 0.0000; neighbours 8 Pd at 2.98 Å, 6 Yb at 3.44 Å
Pd ×1 at 0.5000 0.5000 0.5000; neighbours 8 Yb at 2.98 Å, 6 Pd at 3.44 Å
Volume 40.8 Å³ per formula unit, formation energy -34 kcal/mol

---

Relaxed crystal structures (±0.05 eV/atom)

### ZnGeN2
Space group P3m1 (No. 156), 4 atoms in the conventional cell
Cell: a = 3.169 Å, c = 5.291 Å
Zn ×1 at 0.6667 0.3333 0.5086; neighbours 4 N at 1.96–2.10 Å
Ge ×1 at 0.0000 0.0000 0.9767; neighbours 4 N at 1.77–1.96 Å
N ×1 at 0.6667 0.3333 0.1117; neighbours 3 Ge at 1.96 Å, 1 Zn at 2.10 Å
N ×1 at 0.0000 0.0000 0.6430; neighbours 1 Ge at 1.77 Å, 3 Zn at 1.96 Å
Volume 46.0 Å³ per formula unit, formation energy -0.131 eV/atom

### Lu2PdCu
Space group Fm-3m (No. 225), 16 atoms in the conventional cell
Cell: a = 6.782 Å
Lu ×8 at 0.7500 0.7500 0.2500; neighbours 4 Pd at 2.94 Å, 4 Cu at 2.94 Å, 6 Lu at 3.39 Å
Cu ×4 at 0.5000 0.0000 0.0000; neighbours 8 Lu at 2.94 Å
Pd ×4 at 0.0000 0.5000 0.5000; neighbours 8 Lu at 2.94 Å
Volume 78.0 Å³ per formula unit, formation energy -0.603 eV/atom

### FeSiO4
Space group Pmn2_1 (No. 31), 12 atoms in the conventional cell
Cell: a = 5.983 Å, b = 5.031 Å, c = 5.289 Å
Fe ×2 at 0.5000 0.7117 0.4771; neighbours 4 O at 1.76–1.80 Å
Si ×2 at 0.0000 0.6407 0.4760; neighbours 4 O at 1.61–1.63 Å
O ×4 at 0.2217 0.8222 0.4253; neighbours 1 Si at 1.63 Å, 1 Fe at 1.78 Å
O ×2 at 0.0000 0.3744 0.3078; neighbours 1 Si at 1.61 Å, 1 Fe at 1.80 Å
O ×2 at 0.5000 0.4337 0.2761; neighbours 1 Si at 1.63 Å, 1 Fe at 1.76 Å
Volume 79.6 Å³ per formula unit, formation energy -1.913 eV/atom